## Crystal structures (calculated, machine-learned potential, ±0.03 eV/atom)

BaCuDy2O5
Space group Pnma (No. 62), 36 atoms in the conventional cell
Cell: a = 12.159 Å, b = 5.655 Å, c = 7.103 Å
Ba ×4 at 0.9050 0.2500 0.5715
Dy ×4 at 0.0741 0.2500 0.1025
Dy ×4 at 0.2885 0.2500 0.3829
Cu ×4 at 0.6598 0.2500 0.7872
O ×4 at 0.1007 0.2500 0.4182
O ×8 at 0.7728 0.0040 0.8571
O ×8 at 0.5667 0.4935 0.6666
Volume 122.1 Å³ per formula unit, formation energy -3.055 eV/atom

Ba2MgCu4ErO8
Space group Pm (No. 6), 16 atoms in the conventional cell
Cell: a = 3.769 Å, b = 3.860 Å, c = 15.241 Å, β = 95.86 °
Ba ×1 at 0.4076 0.5000 0.7718
Ba ×1 at 0.6032 0.5000 0.2463
Er ×1 at 0.5058 0.5000 0.0092
Mg ×1 at 0.6503 0.5000 0.4753
Cu ×1 at 0.9619 0.0000 0.9030
Cu ×1 at 0.0505 0.0000 0.1168
Cu ×1 at 0.8243 0.0000 0.6170
Cu ×1 at 0.0911 0.0000 0.4008
O ×1 at 0.7242 0.0000 0.4970
O ×1 at 0.1332 0.5000 0.4203
O ×1 at 0.9664 0.5000 0.9139
O ×1 at 0.0436 0.5000 0.1012
O ×1 at 0.4670 0.0000 0.9153
O ×1 at 0.5434 0.0000 0.0998
O ×1 at 0.8982 0.0000 0.7351
O ×1 at 0.1294 0.0000 0.2769
Volume 220.6 Å³ per formula unit, formation energy -2.070 eV/atom

BaCuEr2O5
Space group Pnma (No. 62), 36 atoms in the conventional cell
Cell: a = 12.082 Å, b = 5.622 Å, c = 7.061 Å
Ba ×4 at 0.4046 0.7500 0.4287
Er ×4 at 0.7884 0.7500 0.6173
Er ×4 at 0.5740 0.7500 0.8979
Cu ×4 at 0.1598 0.7500 0.2127
O ×8 at 0.9331 0.4945 0.6650
O ×8 at 0.7272 0.0031 0.8584
O ×4 at 0.6011 0.7500 0.5830
Volume 119.9 Å³ per formula unit, formation energy -3.085 eV/atom

Ba2Cu3ErO7
Space group Pmmm (No. 47), 13 atoms in the conventional cell
Cell: a = 3.796 Å, b = 3.858 Å, c = 11.601 Å
Ba ×2 at 0.0000 0.0000 0.8164
Er ×1 at 0.0000 0.0000 0.5000
Cu ×2 at 0.5000 0.5000 0.6434
Cu ×1 at 0.5000 0.5000 0.0000
O ×2 at 0.5000 0.0000 0.6206
O ×2 at 0.5000 0.5000 0.1592
O ×2 at 0.0000 0.5000 0.6201
O ×1 at 0.5000 0.0000 0.0000
Volume 169.9 Å³ per formula unit, formation energy -2.108 eV/atom

Ba2Zn2CuErO7
Space group Pmmm (No. 47), 13 atoms in the conventional cell
Cell: a = 3.864 Å, b = 3.939 Å, c = 11.408 Å
Ba ×2 at 0.0000 0.0000 0.6838
Er ×1 at 0.0000 0.0000 0.0000
Zn ×2 at 0.5000 0.5000 0.8426
Cu ×1 at 0.5000 0.5000 0.5000
O ×2 at 0.0000 0.5000 0.8790
O ×2 at 0.5000 0.0000 0.8785
O ×2 at 0.5000 0.5000 0.6617
O ×1 at 0.5000 0.0000 0.5000
Volume 173.6 Å³ per formula unit, formation energy -2.339 eV/atom

BaCuErS3
Space group Cmcm (No. 63), 24 atoms in the conventional cell
Cell: a = 3.990 Å, b = 13.358 Å, c = 10.069 Å
Ba ×4 at 0.5000 0.2451 0.2500
Er ×4 at 0.0000 0.0000 0.5000
Cu ×4 at 0.5000 0.0323 0.7500
S ×4 at 0.5000 0.4332 0.7500
S ×8 at 0.5000 0.1321 0.5592
Volume 134.2 Å³ per formula unit, formation energy -2.034 eV/atom

BaCuEuFeO5
Space group P4mm (No. 99), 9 atoms in the conventional cell
Cell: a = 3.877 Å, c = 7.705 Å
Ba ×1 at 0.0000 0.0000 0.0267
Eu ×1 at 0.0000 0.0000 0.4965
Fe ×1 at 0.5000 0.5000 0.7471
Cu ×1 at 0.5000 0.5000 0.2819
O ×2 at 0.0000 0.5000 0.6829
O ×2 at 0.0000 0.5000 0.3080
O ×1 at 0.5000 0.5000 0.9850
Volume 115.8 Å³ per formula unit, formation energy -2.360 eV/atom
Same arrangement of atoms: BaCuYCrO5, BaCuPrFeO5, BaCuDyFeO5, BaCuNiYO5

Ba2Cu2HgEuO7
Space group P4/mmm (No. 123), 13 atoms in the conventional cell
Cell: a = 3.849 Å, c = 12.487 Å
Ba ×2 at 0.0000 0.0000 0.2047
Eu ×1 at 0.0000 0.0000 0.5000
Cu ×2 at 0.5000 0.5000 0.3660
Hg ×1 at 0.5000 0.5000 0.0000
O ×2 at 0.5000 0.5000 0.1647
O ×4 at 0.5000 0.0000 0.3833
O ×1 at 0.0000 0.0000 0.0000
Volume 185.0 Å³ per formula unit, formation energy -1.918 eV/atom
Same arrangement of atoms: Ba2Cu2HgDyO7

* * *

## Crystal structure

### LiBa2Cu4EuO8
Space group Pm (No. 6), 16 atoms in the conventional cell
Cell: a = 3.908 Å, b = 3.803 Å, c = 16.347 Å, β = 96.61 °
Ba ×1 at 0.3104 0.0000 0.6352; neighbours 6 O at 2.69–2.73 Å
Ba ×1 at 0.6390 0.0000 0.2789; neighbours 10 O at 2.73–3.14 Å
Li ×1 at 0.4521 0.0000 0.8913; neighbours 4 O at 2.08–2.11 Å
Eu ×1 at 0.5292 0.0000 0.0516; neighbours 8 O at 2.30–2.66 Å
Cu ×1 at 0.0777 0.5000 0.1521; neighbours 5 O at 1.94–2.16 Å
Cu ×1 at 0.9739 0.5000 0.9373; neighbours 4 O at 1.90–1.96 Å
Cu ×1 at 0.1977 0.5000 0.4007; neighbours 4 O at 1.87–1.96 Å
Cu ×1 at 0.7569 0.5000 0.5237; neighbours 4 O at 1.89–1.96 Å
O ×1 at 0.1422 0.5000 0.2854; neighbours 2 Cu at 1.87–2.16 Å, 4 Ba at 2.73 Å
O ×1 at 0.8134 0.5000 0.6413; neighbours 1 Cu at 1.91 Å, 4 Ba at 2.73 Å
O ×1 at 0.4768 0.5000 0.9432; neighbours 2 Cu at 1.96 Å, 2 Li at 2.08 Å, 2 Eu at 2.59 Å
O ×1 at 0.5678 0.5000 0.1315; neighbours 2 Cu at 1.98 Å, 2 Eu at 2.30 Å, 2 Ba at 3.06 Å
O ×1 at 0.2540 0.5000 0.5177; neighbours 3 Cu at 1.90–1.96 Å, 2 Ba at 2.69 Å
O ×1 at 0.7010 0.5000 0.4075; neighbours 3 Cu at 1.89–1.96 Å, 2 Ba at 2.82 Å
O ×1 at 0.0659 0.0000 0.1278; neighbours 2 Cu at 1.94 Å, 2 Eu at 2.31 Å, 2 Ba at 3.14 Å
O ×1 at 0.9756 0.0000 0.9408; neighbours 2 Cu at 1.90 Å, 2 Li at 2.11 Å, 2 Eu at 2.66 Å
Volume 241.4 Å³ per formula unit, formation energy −1.808 eV/atom